Relaxed crystal structures (computed, ±0.05 eV per atom)

Cs2C4Sb2O9F4
Space group P-1 (No. 2), 42 atoms in the conventional cell
Cell: a = 8.128 Å, b = 8.585 Å, c = 11.297 Å, α = 77.42 °, β = 78.75 °, γ = 67.14 °
Cs ×2 at 0.8819 0.3345 0.8769; neighbours 6 F at 2.98–3.85 Å, 7 O at 3.09–3.77 Å
Cs ×2 at 0.8914 0.8903 0.6939; neighbours 2 F at 2.83–3.00 Å, 8 O at 3.09–4.02 Å
Sb ×2 at 0.3980 0.8619 0.8007; neighbours 2 F at 1.93–1.97 Å, 2 O at 2.26–2.29 Å
Sb ×2 at 0.6582 0.6025 0.3066; neighbours 2 F at 1.92–1.96 Å, 2 O at 2.25 Å
C ×2 at 0.4263 0.7717 0.5442; neighbours 2 O at 1.24–1.27 Å, 1 C at 1.55 Å
C ×2 at 0.6166 0.6542 0.5776; neighbours 2 O at 1.24–1.26 Å, 1 C at 1.55 Å
C ×2 at 0.6513 0.7188 0.0255; neighbours 2 O at 1.24–1.26 Å, 1 C at 1.54 Å
C ×2 at 0.4583 0.8267 0.0748; neighbours 2 O at 1.24–1.26 Å, 1 C at 1.54 Å
O ×2 at 0.6516 0.6550 0.6797; neighbours 1 C at 1.24 Å, 2 Cs at 3.32–3.35 Å
O ×2 at 0.7204 0.5655 0.4987; neighbours 1 C at 1.26 Å, 1 Sb at 2.25 Å
O ×2 at 0.3105 0.8374 0.6301; neighbours 1 C at 1.27 Å, 1 Sb at 2.26 Å, 1 Cs at 3.21 Å
O ×2 at 0.3984 0.7920 0.4369; neighbours 1 C at 1.24 Å, 1 Cs at 3.13 Å
O ×2 at 0.7577 0.6363 0.1046; neighbours 1 C at 1.26 Å, 1 Sb at 2.26 Å, 2 Cs at 3.09–3.77 Å
O ×2 at 0.6879 0.7198 0.9137; neighbours 1 C at 1.24 Å, 2 Cs at 3.12–3.14 Å
O ×2 at 0.4247 0.8270 0.1871; neighbours 1 C at 1.24 Å, 2 Cs at 3.09–3.53 Å
O ×2 at 0.3457 0.9062 0.9994; neighbours 1 C at 1.26 Å, 1 Sb at 2.29 Å, 2 Cs at 3.22–4.02 Å
O ×2 at 0.0386 0.7338 0.4161; neighbours 3 Cs at 3.38–3.49 Å
F ×2 at 0.1342 0.9428 0.8374; neighbours 1 Sb at 1.97 Å, 3 Cs at 3.00–3.58 Å
F ×2 at 0.3878 0.6407 0.8749; neighbours 1 Sb at 1.93 Å, 2 Cs at 3.20–3.85 Å
F ×2 at 0.9164 0.4657 0.2953; neighbours 1 Sb at 1.96 Å, 2 Cs at 2.83–2.98 Å
F ×2 at 0.7312 0.7935 0.2951; neighbours 1 Sb at 1.92 Å, 1 Cs at 3.28 Å
Volume 351.8 Å³ per formula unit, formation energy -33.44 eV per formula unit

---

Cs2KFeC6N6
Space group P2_1/c (No. 14), 32 atoms in the conventional cell
Cell: a = 7.419 Å, b = 8.204 Å, c = 13.179 Å, β = 123.08 °
Cs ×4 at 0.7813 0.4198 0.7525; neighbours 8 N at 3.16–4.05 Å
K ×2 at 0.0000 0.5000 0.5000; neighbours 6 N at 2.76–2.81 Å
Fe ×2 at 0.5000 0.5000 0.0000; neighbours 6 C at 1.93 Å
C ×4 at 0.4073 0.5242 0.8328; neighbours 1 N at 1.17 Å, 1 Fe at 1.93 Å
C ×4 at 0.7461 0.1278 0.5353; neighbours 1 N at 1.17 Å, 1 Fe at 1.93 Å
C ×4 at 0.3363 0.2003 0.4563; neighbours 1 N at 1.17 Å, 1 Fe at 1.94 Å
N ×4 at 0.3540 0.5433 0.7324; neighbours 1 C at 1.17 Å, 1 K at 2.76 Å, 2 Cs at 3.20–3.29 Å
N ×4 at 0.8975 0.2039 0.5594; neighbours 1 C at 1.17 Å, 1 K at 2.78 Å, 3 Cs at 3.29–3.78 Å
N ×4 at 0.2349 0.3199 0.4290; neighbours 1 C at 1.17 Å, 1 K at 2.81 Å, 3 Cs at 3.16–4.05 Å
Volume 336.0 Å³ per formula unit, formation energy -3.00 eV per formula unit

---

Cs2LiFeC6N6
Space group Fm-3m (No. 225), 64 atoms in the conventional cell
Cell: a = 10.692 Å
Cs ×8 at 0.2500 0.2500 0.2500; neighbours 12 N at 3.86 Å
Li ×4 at 0.0000 0.5000 0.5000
Fe ×4 at 0.0000 0.5000 0.0000; neighbours 6 N at 1.91 Å
C ×24 at 0.0000 0.0000 0.2122; neighbours 1 N at 1.17 Å
N ×24 at 0.0000 0.0000 0.3216; neighbours 1 C at 1.17 Å, 1 Fe at 1.91 Å, 4 Cs at 3.86 Å
Volume 305.6 Å³ per formula unit, formation energy 0.07 eV per formula unit

---

Cs2MnFeC6N6
Space group Fm-3m (No. 225), 64 atoms in the conventional cell
Cell: a = 10.501 Å
Cs ×8 at 0.2500 0.2500 0.7500; neighbours 12 N at 3.74 Å
Mn ×4 at 0.0000 0.5000 0.0000; neighbours 6 N at 2.19 Å
Fe ×4 at 0.0000 0.0000 0.0000; neighbours 6 C at 1.89 Å
C ×24 at 0.6797 0.5000 0.0000; neighbours 1 N at 1.17 Å, 1 Fe at 1.89 Å
N ×24 at 0.2089 0.5000 0.0000; neighbours 1 C at 1.17 Å, 1 Mn at 2.19 Å, 4 Cs at 3.74 Å
Volume 289.5 Å³ per formula unit, formation energy -4.26 eV per formula unit

---

Cs2NiFeC6N6
Space group Fm-3m (No. 225), 64 atoms in the conventional cell
Cell: a = 10.237 Å
Cs ×8 at 0.2500 0.7500 0.2500; neighbours 12 N at 3.65 Å
Fe ×4 at 0.0000 0.0000 0.5000; neighbours 6 C at 1.89 Å
Ni ×4 at 0.0000 0.5000 0.5000; neighbours 6 N at 2.06 Å
C ×24 at 0.0000 0.6849 0.0000; neighbours 1 N at 1.17 Å, 1 Fe at 1.89 Å
N ×24 at 0.0000 0.7010 0.5000; neighbours 1 C at 1.17 Å, 1 Ni at 2.06 Å, 4 Cs at 3.65 Å
Volume 268.2 Å³ per formula unit, formation energy -2.87 eV per formula unit

---

Cs2RbFeC6N6
Space group P-1 (No. 2), 32 atoms in the conventional cell
Cell: a = 7.731 Å, b = 8.239 Å, c = 10.995 Å, α = 90.90 °, β = 92.25 °, γ = 90.07 °
Cs ×2 at 0.4704 0.0779 0.7586; neighbours 7 N at 3.17–3.65 Å
Cs ×2 at 0.0266 0.5787 0.7462; neighbours 7 N at 3.17–3.87 Å
Rb ×1 at 0.0000 0.0000 0.5000; neighbours 6 N at 2.91–2.96 Å
Rb ×1 at 0.5000 0.5000 0.0000; neighbours 6 N at 2.92–2.96 Å
Fe ×1 at 0.0000 0.0000 0.0000; neighbours 6 C at 1.93 Å
Fe ×1 at 0.5000 0.5000 0.5000; neighbours 6 C at 1.93 Å
C ×2 at 0.9094 0.9692 0.8354; neighbours 1 N at 1.17 Å, 1 Fe at 1.93 Å
C ×2 at 0.5903 0.4647 0.6633; neighbours 1 N at 1.17 Å, 1 Fe at 1.93 Å
C ×2 at 0.2074 0.8801 0.9670; neighbours 1 N at 1.17 Å, 1 Fe at 1.93 Å
C ×2 at 0.2992 0.3754 0.5400; neighbours 1 N at 1.17 Å, 1 Fe at 1.93 Å
C ×2 at 0.8834 0.8054 0.0503; neighbours 1 N at 1.17 Å, 1 Fe at 1.94 Å
C ×2 at 0.6227 0.3079 0.4480; neighbours 1 N at 1.17 Å, 1 Fe at 1.94 Å
N ×2 at 0.8531 0.9452 0.7366; neighbours 1 C at 1.17 Å, 1 Rb at 2.92 Å, 2 Cs at 3.17–3.31 Å
N ×2 at 0.6453 0.4406 0.7618; neighbours 1 C at 1.17 Å, 1 Rb at 2.92 Å, 2 Cs at 3.17–3.28 Å
N ×2 at 0.3334 0.8094 0.9447; neighbours 1 C at 1.17 Å, 1 Rb at 2.92 Å, 3 Cs at 3.24–3.67 Å
N ×2 at 0.1773 0.3026 0.5672; neighbours 1 C at 1.17 Å, 1 Rb at 2.91 Å, 3 Cs at 3.23–3.87 Å
N ×2 at 0.8109 0.6894 0.0809; neighbours 1 C at 1.17 Å, 1 Rb at 2.96 Å, 2 Cs at 3.17–3.42 Å
N ×2 at 0.6988 0.1944 0.4146; neighbours 1 C at 1.17 Å, 1 Rb at 2.96 Å, 2 Cs at 3.17–3.39 Å
Volume 349.9 Å³ per formula unit, formation energy -2.90 eV per formula unit